Crystal structures (computed, machine-learned potential, ±3 kJ/mol per atom)

Li2CoMnO4
Space group P-1 (No. 2), 16 atoms in the conventional cell
Cell: a = 2.893 Å, b = 4.989 Å, c = 9.559 Å, α = 78.14 °, β = 86.52 °, γ = 88.26 °
Li ×2 at 0.7335 0.8694 0.1245; neighbours 6 O at 2.04–2.19 Å
Li ×2 at 0.2498 0.6245 0.3766; neighbours 6 O at 2.05–2.37 Å
Mn ×2 at 0.7313 0.1213 0.3698; neighbours 6 O at 1.89–2.23 Å, 1 Mn at 2.81 Å
Co ×2 at 0.7696 0.6293 0.8789; neighbours 6 O at 1.90–1.95 Å
O ×2 at 0.2434 0.7190 0.9943; neighbours 3 Co at 1.90–1.93 Å, 3 Li at 2.09–2.19 Å
O ×2 at 0.7058 0.4698 0.2373; neighbours 1 Mn at 1.93 Å, 2 Co at 1.94–1.95 Å, 3 Li at 2.06–2.37 Å
O ×2 at 0.2748 0.2347 0.5013; neighbours 3 Mn at 1.92–2.23 Å, 3 Li at 2.05–2.08 Å
O ×2 at 0.8043 0.9887 0.7562; neighbours 2 Mn at 1.89–2.17 Å, 1 Co at 1.93 Å, 3 Li at 2.04–2.09 Å
Volume 67.4 Å³ per formula unit, formation energy -1515 kJ/mol

---

CdC2N2Br4
Space group P-1 (No. 2), 18 atoms in the conventional cell
Cell: a = 3.893 Å, b = 8.843 Å, c = 12.948 Å, α = 86.18 °, β = 82.42 °, γ = 87.70 °
Cd ×1 at 0.5000 0.5000 0.0000; neighbours 2 N at 2.42 Å, 4 Br at 2.70–2.72 Å
Cd ×1 at 0.5000 0.0000 0.5000; neighbours 2 N at 2.43 Å, 4 Br at 2.70–2.72 Å
C ×2 at 0.4620 0.6654 0.3773; neighbours 1 N at 1.16 Å, 1 Br at 1.78 Å
C ×2 at 0.6534 0.8609 0.8817; neighbours 1 N at 1.16 Å, 1 Br at 1.78 Å
Br ×2 at 0.0601 0.3899 0.8784; neighbours 2 Cd at 2.70–2.72 Å
Br ×2 at 0.0410 0.1408 0.3837; neighbours 2 Cd at 2.70–2.72 Å
Br ×2 at 0.1998 0.9497 0.1322; neighbours 1 C at 1.78 Å
Br ×2 at 0.6725 0.5227 0.6320; neighbours 1 C at 1.78 Å
N ×2 at 0.5450 0.7870 0.3886; neighbours 1 C at 1.16 Å, 1 Cd at 2.43 Å
N ×2 at 0.5541 0.7387 0.8966; neighbours 1 C at 1.16 Å, 1 Cd at 2.42 Å
Volume 220.3 Å³ per formula unit, formation energy -16 kJ/mol

* * *

Crystal structures (±0.05 eV per atom)

Rb2Te3
Space group Pnma (No. 62), 20 atoms in the conventional cell
Cell: a = 16.041 Å, b = 10.495 Å, c = 4.694 Å
Rb ×8 at 0.8771 0.4688 0.7133
Te ×4 at 0.9843 0.2500 0.1963
Te ×4 at 0.7589 0.2500 0.2849
Te ×4 at 0.6236 0.2500 0.6654
Volume 197.6 Å³ per formula unit, formation energy -4.22 eV per formula unit

Pr2Ge7
Space group P1 (No. 1), 9 atoms in the conventional cell
Cell: a = 4.055 Å, b = 4.396 Å, c = 11.193 Å, α = 94.27 °, β = 94.81 °, γ = 93.08 °
Pr ×1 at 0.2633 0.5955 0.6413
Pr ×1 at 0.6602 0.5453 0.3292
Ge ×1 at 0.0042 0.4859 0.9218
Ge ×1 at 0.1057 0.3563 0.1327
Ge ×1 at 0.1778 0.0581 0.4081
Ge ×1 at 0.7116 0.0974 0.5450
Ge ×1 at 0.5298 0.8107 0.9177
Ge ×1 at 0.5737 0.9965 0.1318
Ge ×1 at 0.8708 0.0542 0.7668
Volume 197.9 Å³ per formula unit, formation energy -3.35 eV per formula unit